Crystal structures (computed, machine-learned potential, ±1.2 kcal/mol per atom)

VCoSb
Space group C2/m (No. 12), 12 atoms in the conventional cell
Cell: a = 9.627 Å, b = 3.626 Å, c = 5.422 Å, β = 105.72 °
V ×4 at 0.8212 0.5000 0.1645; neighbours 4 V at 2.65–3.63 Å, 5 Sb at 2.71–2.85 Å, 5 Co at 2.80–2.98 Å
Co ×2 at 0.0000 0.0000 0.5000; neighbours 6 Sb at 2.58–3.44 Å, 2 Co at 2.71 Å, 4 V at 2.80 Å
Co ×2 at 0.5000 0.5000 0.0000; neighbours 4 Sb at 2.54 Å, 2 Co at 2.71 Å, 6 V at 2.81–2.98 Å
Sb ×4 at 0.8709 0.5000 0.6957; neighbours 5 Co at 2.54–3.44 Å, 5 V at 2.71–2.85 Å, 2 Sb at 3.25 Å
Volume 45.5 Å³ per formula unit, formation energy 0 kcal/mol

HfSO7
Space group C2/c (No. 15), 36 atoms in the conventional cell
Cell: a = 6.574 Å, b = 11.274 Å, c = 7.513 Å, β = 95.46 °
Hf ×4 at 0.5000 0.5495 0.7500; neighbours 7 O at 1.98–2.14 Å
S ×4 at 0.5000 0.1093 0.7500; neighbours 4 O at 1.46 Å
O ×8 at 0.5037 0.4343 0.9710; neighbours 1 O at 1.55 Å, 2 Hf at 2.11 Å
O ×8 at 0.5419 0.1949 0.8966; neighbours 1 S at 1.47 Å
O ×8 at 0.6738 0.0319 0.7253; neighbours 1 S at 1.46 Å, 1 Hf at 2.14 Å
O ×4 at 0.5000 0.7254 0.7500; neighbours 1 Hf at 1.98 Å
Volume 138.6 Å³ per formula unit, formation energy -295 kcal/mol

* * *

Crystal structure (±0.05 eV/atom)

### Nd3Co11B4
Space group P6/mmm (No. 191), 18 atoms in the conventional cell
Cell: a = 5.115 Å, c = 9.713 Å
Nd ×2 at 0.0000 0.0000 0.6584; neighbours 12 Co at 2.89–2.98 Å, 6 B at 2.95 Å, 2 Nd at 3.08–3.32 Å
Nd ×1 at 0.0000 0.0000 0.0000; neighbours 18 Co at 2.95–3.23 Å, 2 Nd at 3.32 Å
Co ×3 at 0.5000 0.0000 0.5000; neighbours 4 B at 2.07 Å, 6 Co at 2.56–2.88 Å, 4 Nd at 2.98 Å
Co ×6 at 0.0000 0.5000 0.2039; neighbours 2 B at 2.05 Å, 7 Co at 2.47–2.88 Å, 4 Nd at 2.89–3.23 Å
Co ×2 at 0.6667 0.3333 0.0000; neighbours 9 Co at 2.47–2.95 Å, 3 Nd at 2.95 Å
B ×4 at 0.6667 0.3333 0.6499; neighbours 6 Co at 2.05–2.07 Å, 3 Nd at 2.95 Å
Volume 220.1 Å³ per formula unit, formation energy -0.286 eV/atom
Same arrangement of atoms: Tb3Co11B4, Er3Co11B4, Ho3Co11B4, Sm3Co11B4